## Solid-state reactions, energies at 0 K (calculated)

3 CsF + LuI3 = 3 CsI + LuF3   −504 ± 7 kJ/mol
3 BeSe + 2 YF3 = 3 BeF2 + Y2Se3   −87 ± 40 kJ/mol
2 Li3N + 3 Ag2Te = 3 Li2Te + 2 Ag3N   29 ± 60 kJ/mol
4 NaF + ZrCl4 = 4 NaCl + ZrF4   −276 ± 9 kJ/mol
6 AgBr + Sr3N2 = 2 Ag3N + 3 SrBr2   −643 ± 60 kJ/mol
3 BaBr2 + 2 YF3 = 3 BaF2 + 2 YBr3   401 ± 12 kJ/mol